Relaxed crystal structure (computed, machine-learned potential, ±3 kJ/mol per atom)

### Na3Ni2C2P2O14
Space group P-1 (No. 2), 46 atoms in the conventional cell
Cell: a = 7.969 Å, b = 8.025 Å, c = 10.053 Å, α = 107.20 °, β = 107.34 °, γ = 102.87 °
Na ×2 at 0.0044 0.4921 0.2407; neighbours 7 O at 2.26–2.63 Å
Na ×2 at 0.2375 0.2464 0.2473; neighbours 7 O at 2.24–2.73 Å
Na ×2 at 0.2961 0.2147 0.7527; neighbours 7 O at 2.26–2.83 Å
Ni ×2 at 0.1903 0.9375 0.3445; neighbours 6 O at 1.87–2.05 Å
Ni ×2 at 0.3090 0.5584 0.6513; neighbours 6 O at 1.87–1.90 Å
P ×2 at 0.0490 0.7967 0.5664; neighbours 4 O at 1.51–1.55 Å
P ×2 at 0.5569 0.3150 0.5770; neighbours 4 O at 1.50–1.58 Å
C ×2 at 0.0205 0.7811 0.0827; neighbours 3 O at 1.23–1.30 Å
C ×2 at 0.4764 0.7477 0.9067; neighbours 3 O at 1.21–1.32 Å
O ×2 at 0.0604 0.2996 0.0550; neighbours 1 C at 1.23 Å, 2 Na at 2.24–2.27 Å
O ×2 at 0.0207 0.0937 0.3247; neighbours 1 P at 1.51 Å, 1 Ni at 2.05 Å, 2 Na at 2.35–2.83 Å
O ×2 at 0.4015 0.1676 0.4354; neighbours 1 P at 1.50 Å, 1 Ni at 1.94 Å, 1 Na at 2.30 Å
O ×2 at 0.3124 0.5455 0.4613; neighbours 1 P at 1.57 Å, 1 Ni at 1.89 Å, 2 Na at 2.51–2.62 Å
O ×2 at 0.1880 0.9266 0.5322; neighbours 1 P at 1.54 Å, 1 Ni at 1.92 Å, 1 Na at 2.44 Å
O ×2 at 0.1114 0.3330 0.5873; neighbours 1 P at 1.54 Å, 1 Ni at 1.90 Å, 2 Na at 2.43 Å
O ×2 at 0.1362 0.6822 0.6482; neighbours 1 P at 1.55 Å, 1 Ni at 1.87 Å, 1 Na at 2.33 Å
O ×2 at 0.4828 0.4367 0.6846; neighbours 1 P at 1.58 Å, 1 Ni at 1.87 Å, 2 Na at 2.45–2.73 Å
O ×2 at 0.6771 0.2479 0.6813; neighbours 1 P at 1.51 Å, 1 Ni at 2.01 Å, 1 Na at 2.63 Å
O ×2 at 0.0305 0.2635 0.8175; neighbours 1 C at 1.30 Å, 1 Ni at 1.96 Å, 2 Na at 2.26–2.47 Å
O ×2 at 0.4999 0.7812 0.7917; neighbours 1 C at 1.32 Å, 1 Ni at 1.88 Å, 1 Na at 2.29 Å
O ×2 at 0.3327 0.5929 0.8507; neighbours 1 C at 1.32 Å, 1 Ni at 1.89 Å, 2 Na at 2.42–2.82 Å
O ×2 at 0.8262 0.0751 0.8483; neighbours 1 C at 1.30 Å, 1 Ni at 1.87 Å, 1 Na at 2.34 Å
O ×2 at 0.4275 0.1607 0.9610; neighbours 1 C at 1.21 Å, 1 Na at 2.26 Å
Volume 275.6 Å³ per formula unit, formation energy −4055 kJ/mol